Crystal structures (calculated, machine-learned potential, ±3 kJ/mol per atom)

Na14Sc4Ga4Si7S5O48
Space group P1 (No. 1), 246 atoms in the conventional cell
Cell: a = 8.863 Å, b = 15.376 Å, c = 21.660 Å, α = 90.65 °, β = 90.20 °, γ = 90.14 °
Na: neighbours 6 to 8 O at 2.24–3.05 Å
Sc: neighbours 6 O at 1.92–2.37 Å
Ga: neighbours 5 to 6 O at 1.81–2.30 Å
Si: neighbours 4 O at 1.60–1.66 Å
S: neighbours 4 O at 1.45–1.49 Å
O: neighbours 0 to 1 Si at 1.60–1.66 Å, 0 to 1 Ga at 1.81–2.30 Å, 0 to 4 Na at 2.24–3.05 Å, 0 to 1 S at 1.45–1.49 Å, 0 to 1 Sc at 1.92–2.37 Å
Volume 983.9 Å³ per formula unit, formation energy -20160 kJ/mol

Na2Sc2Ga2SiS5O24
Space group P1 (No. 1), 108 atoms in the conventional cell
Cell: a = 8.433 Å, b = 8.441 Å, c = 22.282 Å, α = 89.94 °, β = 89.96 °, γ = 60.13 °
Na: neighbours 5 to 7 O at 2.24–2.88 Å
Sc: neighbours 6 O at 1.86–2.25 Å
Ga: neighbours 6 O at 1.77–2.27 Å
Si: neighbours 4 O at 1.60–1.64 Å
S: neighbours 4 O at 1.43–1.49 Å
O: neighbours 0 to 1 Si at 1.60–1.64 Å, 0 to 1 Sc at 1.86–2.25 Å, 0 to 1 S at 1.43–1.49 Å, 0 to 1 Ga at 1.77–2.27 Å, 0 to 1 Na at 2.24–2.88 Å
Volume 458.5 Å³ per formula unit, formation energy -7702 kJ/mol

Na10Sc4Ga4Si5S7O48
Space group P1 (No. 1), 234 atoms in the conventional cell
Cell: a = 8.805 Å, b = 15.156 Å, c = 21.949 Å, α = 91.31 °, β = 90.02 °, γ = 90.07 °
Na: neighbours 5 to 9 O at 2.18–3.04 Å
Sc: neighbours 6 O at 1.91–2.44 Å
Ga: neighbours 4 to 6 O at 1.78–2.21 Å
Si: neighbours 4 O at 1.60–1.66 Å
S: neighbours 4 O at 1.43–1.50 Å
O: neighbours 0 to 1 S at 1.43–1.50 Å, 0 to 1 Sc at 1.91–2.44 Å, 0 to 3 Na at 2.18–3.04 Å, 0 to 1 Ga at 1.78–2.21 Å, 0 to 1 Si at 1.60–1.66 Å
Volume 976.0 Å³ per formula unit, formation energy -18259 kJ/mol

Na2ScGaSiS2O12
Space group P1 (No. 1), 114 atoms in the conventional cell
Cell: a = 8.669 Å, b = 8.696 Å, c = 21.952 Å, α = 91.29 °, β = 90.06 °, γ = 119.38 °
Na: neighbours 6 to 8 O at 2.22–3.03 Å
Sc: neighbours 6 O at 1.90–2.37 Å
Ga: neighbours 5 to 6 O at 1.76–2.34 Å
Si: neighbours 4 O at 1.60–1.65 Å
S: neighbours 4 O at 1.44–1.50 Å
O: neighbours 0 to 1 S at 1.44–1.50 Å, 0 to 1 Ga at 1.76–2.34 Å, 0 to 3 Na at 2.22–3.03 Å, 0 to 1 Si at 1.60–1.65 Å, 0 to 1 Sc at 1.90–2.37 Å
Volume 240.3 Å³ per formula unit, formation energy -4338 kJ/mol

Na10Ga8Si5S7O48
Space group P1 (No. 1), 234 atoms in the conventional cell
Cell: a = 8.693 Å, b = 14.865 Å, c = 21.653 Å, α = 92.95 °, β = 90.08 °, γ = 90.21 °
Na: neighbours 5 to 8 O at 2.19–3.03 Å
Ga: neighbours 5 to 6 O at 1.76–2.34 Å
Si: neighbours 4 O at 1.59–1.66 Å
S: neighbours 4 O at 1.44–1.50 Å
O: neighbours 0 to 1 S at 1.44–1.50 Å, 0 to 1 Ga at 1.76–2.34 Å, 0 to 3 Na at 2.19–3.03 Å, 0 to 1 Si at 1.59–1.66 Å
Volume 931.4 Å³ per formula unit, formation energy -16387 kJ/mol

Na2Ga2SiS2O12
Space group Cc (No. 9), 228 atoms in the conventional cell
Cell: a = 14.982 Å, b = 8.468 Å, c = 21.659 Å, β = 91.12 °
Na ×4 at 0.8081 0.2080 0.2463; neighbours 8 O at 2.31–2.86 Å
Na ×4 at 0.6570 0.6979 0.6092; neighbours 7 O at 2.23–2.97 Å
Na ×4 at 0.8586 0.1558 0.9332; neighbours 7 O at 2.24–2.67 Å
Na ×4 at 0.5021 0.5360 0.5032; neighbours 7 O at 2.38–3.05 Å
Na ×4 at 0.8221 0.4768 0.8345; neighbours 6 O at 2.30–2.78 Å
Na ×4 at 0.6606 0.9541 0.1673; neighbours 8 O at 2.32–2.99 Å
Ga ×4 at 0.5062 0.5300 0.3553; neighbours 6 O at 1.77–2.25 Å
Ga ×4 at 0.9827 0.9805 0.6553; neighbours 5 O at 1.79–2.13 Å
Ga ×4 at 0.8168 0.4862 0.6844; neighbours 6 O at 1.86–2.12 Å
Ga ×4 at 0.8571 0.5123 0.9843; neighbours 5 O at 1.81–2.07 Å
Ga ×4 at 0.6948 0.9889 0.0156; neighbours 5 O at 1.77–2.11 Å
Ga ×4 at 0.6595 0.0575 0.3132; neighbours 6 O at 1.84–2.28 Å
Si ×4 at 0.6379 0.3859 0.2477; neighbours 4 O at 1.59–1.64 Å
Si ×4 at 0.8362 0.7830 0.5840; neighbours 4 O at 1.63 Å
Si ×4 at 0.8196 0.8270 0.9090; neighbours 4 O at 1.61–1.63 Å
S ×4 at 0.8488 0.8643 0.2547; neighbours 4 O at 1.46–1.51 Å
S ×4 at 0.9974 0.3224 0.2502; neighbours 4 O at 1.46–1.47 Å
S ×4 at 0.6980 0.3427 0.5763; neighbours 4 O at 1.45–1.49 Å
S ×4 at 0.9765 0.3524 0.5882; neighbours 4 O at 1.45–1.49 Å
S ×4 at 0.5270 0.8318 0.9166; neighbours 4 O at 1.44–1.48 Å
S ×4 at 0.6607 0.2503 0.9156; neighbours 4 O at 1.45–1.49 Å
O ×4 at 0.8953 0.8818 0.3140; neighbours 1 S at 1.46 Å, 1 Ga at 2.25 Å, 1 Na at 2.67 Å
O ×4 at 0.9821 0.2189 0.3031; neighbours 1 S at 1.46 Å, 1 Ga at 1.99 Å, 1 Na at 2.86 Å
O ×4 at 0.5879 0.4444 0.3076; neighbours 1 Si at 1.59 Å, 1 Ga at 1.77 Å
O ×4 at 0.5824 0.5718 0.6845; neighbours 1 Si at 1.63 Å, 1 Ga at 1.79 Å, 1 Na at 2.26 Å
O ×4 at 0.5104 0.2677 0.6932; neighbours 1 S at 1.47 Å, 1 Ga at 2.02 Å, 1 Na at 2.99 Å
O ×4 at 0.8850 0.0177 0.7096; neighbours 1 S at 1.51 Å, 1 Ga at 1.92 Å, 1 Na at 2.38 Å
O ×4 at 0.7296 0.3496 0.6417; neighbours 1 S at 1.48 Å, 1 Ga at 1.96 Å, 1 Na at 2.83 Å
O ×4 at 0.8073 0.6787 0.6436; neighbours 1 Si at 1.63 Å, 1 Ga at 1.86 Å, 2 Na at 2.36–2.42 Å
O ×4 at 0.9138 0.4357 0.6267; neighbours 1 S at 1.45 Å, 1 Ga at 1.98 Å
O ×4 at 0.9555 0.6169 0.0217; neighbours 1 S at 1.49 Å, 1 Ga at 1.89 Å, 1 Na at 3.05 Å
O ×4 at 0.8410 0.3221 0.0211; neighbours 1 Si at 1.63 Å, 1 Ga at 1.82 Å, 1 Na at 2.39 Å
O ×4 at 0.7735 0.6396 0.0359; neighbours 1 S at 1.45 Å, 1 Ga at 2.01 Å
O ×4 at 0.5864 0.8944 0.9639; neighbours 1 S at 1.44 Å, 1 Ga at 2.11 Å
O ×4 at 0.6562 0.1874 0.9798; neighbours 1 S at 1.49 Å, 1 Ga at 1.94 Å, 1 Na at 2.97 Å
O ×4 at 0.7796 0.9303 0.9646; neighbours 1 Si at 1.61 Å, 1 Ga at 1.77 Å, 1 Na at 2.35 Å
O ×4 at 0.7624 0.1437 0.3460; neighbours 1 Si at 1.62 Å, 1 Ga at 1.84 Å, 1 Na at 2.34 Å
O ×4 at 0.6405 0.8734 0.3706; neighbours 1 S at 1.46 Å, 1 Ga at 2.02 Å
O ×4 at 0.5573 0.1397 0.3536; neighbours 1 S at 1.47 Å, 1 Ga at 1.91 Å
O ×4 at 0.9183 0.0927 0.4064; neighbours 1 Si at 1.63 Å, 1 Ga at 1.82 Å, 2 Na at 2.36–2.47 Å
O ×4 at 0.5914 0.6272 0.4143; neighbours 1 S at 1.47 Å, 1 Ga at 1.97 Å, 1 Na at 2.49 Å
O ×4 at 0.5159 0.3405 0.4243; neighbours 1 S at 1.48 Å, 1 Ga at 2.20 Å, 2 Na at 2.37–2.39 Å
O ×4 at 0.6290 0.4587 0.5637; neighbours 1 S at 1.45 Å, 2 Na at 2.29–2.38 Å
O ×4 at 0.9299 0.8790 0.5908; neighbours 1 Si at 1.63 Å, 1 Ga at 1.81 Å, 1 Na at 2.57 Å
O ×4 at 0.9695 0.1798 0.5955; neighbours 1 S at 1.47 Å, 1 Ga at 2.13 Å, 2 Na at 2.40–2.82 Å
O ×4 at 0.7379 0.5354 0.7468; neighbours 1 Si at 1.64 Å, 1 Ga at 1.86 Å, 2 Na at 2.31–2.41 Å
O ×4 at 0.9157 0.5812 0.7452; neighbours 1 S at 1.47 Å, 1 Ga at 2.12 Å, 2 Na at 2.41–2.57 Å
O ×4 at 0.8626 0.2954 0.7317; neighbours 1 S at 1.46 Å, 1 Ga at 2.03 Å, 1 Na at 2.78 Å
O ×4 at 0.9371 0.4037 0.9198; neighbours 1 S at 1.48 Å, 1 Ga at 2.07 Å, 2 Na at 2.43–2.58 Å
O ×4 at 0.7478 0.3182 0.9043; neighbours 1 S at 1.45 Å, 2 Na at 2.24–2.32 Å
O ×4 at 0.8240 0.6380 0.9200; neighbours 1 Si at 1.62 Å, 1 Ga at 1.81 Å, 1 Na at 2.30 Å
O ×4 at 0.5669 0.0934 0.1005; neighbours 1 S at 1.45 Å, 2 Na at 2.23–2.32 Å
O ×4 at 0.7520 0.0937 0.0795; neighbours 1 Si at 1.64 Å, 1 Ga at 1.84 Å, 2 Na at 2.36–2.64 Å
O ×4 at 0.6603 0.8190 0.0698; neighbours 1 S at 1.49 Å, 1 Ga at 1.93 Å, 1 Na at 2.40 Å
O ×4 at 0.7535 0.9016 0.2583; neighbours 1 S at 1.47 Å, 1 Ga at 2.28 Å, 2 Na at 2.43–2.74 Å
O ×4 at 0.5763 0.9215 0.2581; neighbours 1 S at 1.46 Å, 1 Ga at 2.06 Å, 1 Na at 2.37 Å
O ×4 at 0.6544 0.1941 0.2457; neighbours 1 Si at 1.64 Å, 1 Ga at 1.86 Å, 2 Na at 2.31–2.65 Å
Volume 229.0 Å³ per formula unit, formation energy -3870 kJ/mol